# Crystal structures (computed, ±0.03 eV/atom)

Na9Mn21O40
Space group P1 (No. 1), 70 atoms in the conventional cell
Cell: a = 6.114 Å, b = 6.135 Å, c = 20.979 Å, α = 97.30 °, β = 97.02 °, γ = 95.46 °
Na: neighbours 4 O at 2.12–2.15 Å
Mn: neighbours 4 to 6 O at 1.86–2.27 Å
O: neighbours 3 to 4 Mn at 1.86–2.27 Å, 0 to 1 Na at 2.12–2.15 Å
Volume 769.8 Å³ per formula unit, formation energy −1.972 eV/atom

---

Mo2WTe2Se2S2
Space group P3m1 (No. 156), 9 atoms in the conventional cell
Cell: a = 3.309 Å, c = 28.304 Å
Te ×1 at 0.6667 0.3333 0.5078
Te ×1 at 0.6667 0.3333 0.6412
Mo ×1 at 0.3333 0.6667 0.1237
Mo ×1 at 0.6667 0.3333 0.3427
W ×1 at 0.3333 0.6667 0.5746
Se ×1 at 0.6667 0.3333 0.0654
Se ×1 at 0.6667 0.3333 0.1822
S ×1 at 0.3333 0.6667 0.3961
S ×1 at 0.3333 0.6667 0.2892
Volume 268.4 Å³ per formula unit, formation energy −0.533 eV/atom

---

Li7CoMn4O12
Space group Cm (No. 8), 48 atoms in the conventional cell
Cell: a = 5.178 Å, b = 2.798 Å, c = 29.158 Å, β = 93.25 °
Li ×2 at 0.1516 0.5000 0.9138
Li ×2 at 0.0053 0.0000 0.7469
Li ×2 at 0.3530 0.0000 0.5803
Li ×2 at 0.1706 0.5000 0.4229
Li ×2 at 0.0353 0.0000 0.2504
Li ×2 at 0.2879 0.0000 0.0856
Li ×2 at 0.1618 0.5000 0.1680
Mn ×2 at 0.4782 0.5000 0.9960
Mn ×2 at 0.3383 0.0000 0.3404
Mn ×2 at 0.3286 0.0000 0.8298
Mn ×2 at 0.1820 0.5000 0.6637
Co ×2 at 0.0096 0.0000 0.5022
O ×2 at 0.3319 0.0000 0.9568
O ×2 at 0.1864 0.5000 0.7910
O ×2 at 0.0392 0.0000 0.6251
O ×2 at 0.3282 0.0000 0.4683
O ×2 at 0.1833 0.5000 0.3043
O ×2 at 0.4783 0.5000 0.1230
O ×2 at 0.4723 0.5000 0.8683
O ×2 at 0.3244 0.0000 0.7025
O ×2 at 0.1908 0.5000 0.5362
O ×2 at 0.4855 0.5000 0.3794
O ×2 at 0.3445 0.0000 0.2132
O ×2 at 0.1324 0.5000 0.0322
Volume 210.9 Å³ per formula unit, formation energy −1.933 eV/atom

---

Li4Co3V3Sb2O16
Space group P1 (No. 1), 28 atoms in the conventional cell
Cell: a = 5.847 Å, b = 5.865 Å, c = 9.574 Å, α = 89.21 °, β = 89.99 °, γ = 60.35 °
Li ×1 at 0.3228 0.3379 0.9048
Li ×1 at 0.0048 0.9930 0.9933
Li ×1 at 0.9969 0.9961 0.4849
Li ×1 at 0.6639 0.6780 0.3968
V ×1 at 0.1770 0.6485 0.2233
V ×1 at 0.3457 0.8099 0.7111
V ×1 at 0.8233 0.8288 0.7219
Co ×1 at 0.1713 0.1734 0.2110
Co ×1 at 0.6557 0.1740 0.2106
Co ×1 at 0.8302 0.3434 0.7068
Sb ×1 at 0.3438 0.3189 0.4866
Sb ×1 at 0.6704 0.6642 0.9957
O ×1 at 0.1846 0.1458 0.6021
O ×1 at 0.4817 0.0375 0.3502
O ×1 at 0.3094 0.3786 0.1031
O ×1 at 0.0153 0.9719 0.2986
O ×1 at 0.0018 0.9778 0.8007
O ×1 at 0.6729 0.1615 0.5957
O ×1 at 0.0346 0.4945 0.3560
O ×1 at 0.4728 0.4974 0.3533
O ×1 at 0.8353 0.3239 0.0833
O ×1 at 0.1759 0.6555 0.6035
O ×1 at 0.4952 0.5430 0.8379
O ×1 at 0.9547 0.5300 0.8456
O ×1 at 0.6637 0.7009 0.6038
O ×1 at 0.3376 0.8261 0.0908
O ×1 at 0.5210 0.9625 0.8424
O ×1 at 0.8373 0.8271 0.0940
Volume 285.3 Å³ per formula unit, formation energy −2.030 eV/atom

* * *

# Crystal structures (±0.05 eV per atom)

### LiFe2Rh3O8
Space group R3m (No. 160), 42 atoms in the conventional cell
Cell: a = 6.003 Å, c = 14.280 Å
Li ×3 at 0.0000 0.0000 0.7531; neighbours 4 O at 1.97–1.99 Å
Fe ×3 at 0.0000 0.0000 0.3779; neighbours 6 O at 1.99–2.07 Å
Fe ×3 at 0.0000 0.0000 0.9961; neighbours 4 O at 1.90–1.93 Å
Rh ×9 at 0.8354 0.6707 0.5409; neighbours 6 O at 2.00–2.08 Å
O ×3 at 0.0000 0.0000 0.6137; neighbours 1 Li at 1.99 Å, 3 Rh at 2.00 Å
O ×9 at 0.1530 0.3061 0.4611; neighbours 1 Li at 1.97 Å, 1 Fe at 1.99 Å, 2 Rh at 2.01 Å
O ×3 at 0.0000 0.0000 0.1312; neighbours 1 Fe at 1.93 Å, 3 Rh at 2.07 Å
O ×9 at 0.8416 0.6831 0.2906; neighbours 2 Fe at 1.90–2.07 Å, 2 Rh at 2.08 Å
Volume 148.6 Å³ per formula unit, formation energy -18.70 eV per formula unit

### Mn5Pd2Bi4
Space group F-43m (No. 216), 88 atoms in the conventional cell
Cell: a = 12.377 Å
Mn ×24 at 0.7500 0.7500 0.9964; neighbours 2 Pd at 2.73 Å, 2 Mn at 3.01 Å, 6 Bi at 3.05–3.14 Å
Mn ×16 at 0.0893 0.0893 0.9107; neighbours 3 Pd at 2.67 Å, 4 Bi at 2.93–3.44 Å, 6 Mn at 3.01–3.13 Å
Bi ×24 at 0.5000 0.0000 0.2106; neighbours 6 Mn at 2.93–3.13 Å, 2 Pd at 2.97 Å, 4 Bi at 3.69 Å
Bi ×4 at 0.7500 0.2500 0.2500; neighbours 10 Mn at 3.05–3.44 Å
Bi ×4 at 0.7500 0.2500 0.7500; neighbours 4 Pd at 2.75 Å, 6 Mn at 3.14 Å
Pd ×16 at 0.8784 0.8784 0.1216; neighbours 6 Mn at 2.67–2.73 Å, 4 Bi at 2.75–2.97 Å
Volume 237.0 Å³ per formula unit, formation energy -1.42 eV per formula unit

### CeTa7O19
Space group P6_322 (No. 182), 54 atoms in the conventional cell
Cell: a = 6.217 Å, c = 19.995 Å
Ce ×2 at 0.6667 0.3333 0.7500; neighbours 8 O at 2.44–2.67 Å
Ta ×12 at 0.3612 0.3587 0.4055; neighbours 7 O at 1.90–2.44 Å
Ta ×2 at 0.3333 0.6667 0.7500; neighbours 6 O at 1.99 Å
O ×12 at 0.7539 0.7506 0.5962; neighbours 3 Ta at 1.98–2.44 Å
O ×12 at 0.6252 0.5741 0.1938; neighbours 2 Ta at 1.99–2.02 Å, 1 Ce at 2.44 Å
O ×4 at 0.6667 0.3333 0.6162; neighbours 3 Ta at 2.05 Å, 1 Ce at 2.67 Å
O ×4 at 0.3333 0.6667 0.5902; neighbours 3 Ta at 1.98 Å
O ×6 at 0.3972 0.3972 0.5000; neighbours 2 Ta at 1.90 Å
Volume 334.8 Å³ per formula unit, formation energy -85.98 eV per formula unit

### LiCdVF6
Space group P-31c (No. 163), 18 atoms in the conventional cell
Cell: a = 5.098 Å, c = 9.505 Å
Li ×2 at 0.3333 0.6667 0.7500; neighbours 6 F at 2.00 Å
V ×2 at 0.6667 0.3333 0.7500; neighbours 6 F at 1.93 Å
Cd ×2 at 0.0000 0.0000 0.5000; neighbours 6 F at 2.23 Å
F ×12 at 0.6523 0.0107 0.6377; neighbours 1 V at 1.93 Å, 1 Li at 2.00 Å, 1 Cd at 2.23 Å
Volume 107.0 Å³ per formula unit, formation energy -26.54 eV per formula unit